# Bond lengths by coordination number (computed, machine-learned potential)

| bond | neighbours | average length, median (Å) | average length, middle 80% (Å) | crystals | example |
| --- | --- | --- | --- | --- | --- |
| Ru(V)–F | 6 | 1.85 | 1.85–1.90 | 5 | CsRuF6 |

| bond | neighbours | average length, median (Å) | average length, middle 80% (Å) | crystals | example |
| --- | --- | --- | --- | --- | --- |
| Si–Te | 4 | 2.52 | 2.49–2.55 | 8 | Cu2SiTe3 |

bond      neighbours  average length, median (Å)  average length, middle 80% (Å)  crystals  example
Sm(II)–I  7           3.32                        3.30–3.35                       4         SmI2